Lowest-energy products of mixtures of solids, 0 K (calculated, machine-learned potential)

ZrO2 + RuO2: no products of lower energy found
TcO2 + Hf → Tc + HfO2   -161 ± 1.8 kcal/mol
XeF4 + WF6: no products of lower energy found
Dy2O3 + Bi: no products of lower energy found

---

TcO2 + Gd2O3: no products of lower energy found
3 BaS + TiS2 ⟶ Ba3TiS5   -14 ± 5 kcal/mol
HoBr3 + SbBr3: no products of lower energy found
MnF4 + ReF7: no products of lower energy found
MgTe + Cu: no products of lower energy found
Gd2Te3 + Tb2Te3: no products of lower energy found

---

As2O5 + B2O3 -> 2 BAsO4   -0.75 ± 0.2 eV
Re2O7 + TcO2: no products of lower energy found
TmN + Ca3N2: no products of lower energy found
La2Te3 + EuTe: no products of lower energy found
BaBr2 + PdBr2: no products of lower energy found
Al2O3 + Ni: no products of lower energy found
SbF3 + Ir: no products of lower energy found
BI3 + Sc -> B + ScI3   -4.78 ± 0.1 eV

---

PbF4 + Th ⟶ Pb + ThF4   -1212 ± 11 kJ/mol
MgS + Sr ⟶ Mg + SrS   -143 ± 10 kJ/mol

---

Gd2O3 + Tm2O3: no products of lower energy found
SbF3 + In ⟶ Sb + InF3   -127 ± 10 kJ/mol
3 GeSe2 + 4 Sm ⟶ 3 Ge + 2 Sm2Se3   -1819 ± 50 kJ/mol
IrF3 + Pr ⟶ Ir + PrF3   -1156 ± 10 kJ/mol
WBr4 + NbBr5: no products of lower energy found
3 FeF2 + 2 Nd ⟶ 3 Fe + 2 NdF3   -1256 ± 20 kJ/mol
3 OsSe2 + 4 Tm ⟶ 3 Os + 2 Tm2Se3   -1798 ± 50 kJ/mol
5 CeF4 + Ta ⟶ 5 CeF3 + TaF5   -950 ± 50 kJ/mol
SbF3 + Cu: no products of lower energy found
15 PtTe + Tm2Te3 ⟶ 9 PtTe2 + 2 TmPt3   -153 ± 100 kJ/mol

---

IrTe2 + Os: no products of lower energy found
Sc2O3 + PbO: no products of lower energy found
PbSe + Ba = Pb + BaSe   -364 ± 11 kJ/mol
SrCl2 + PaCl5: no products of lower energy found
CoF2 + TcF4: no products of lower energy found
5 WCl4 + 4 Pa = 3 W + 4 PaCl4 + 2 WCl2   -2436 ± 60 kJ/mol